Crystal structures (computed, ±0.05 eV per atom)

### Mg6TiNi
Space group Amm2 (No. 38), 16 atoms in the conventional cell
Cell: a = 4.769 Å, b = 5.987 Å, c = 10.897 Å
Mg ×4 at 0.0000 0.7411 0.0833; neighbours 1 Ni at 2.82 Å, 8 Mg at 2.89–3.14 Å, 2 Ti at 3.02 Å
Mg ×2 at 0.0000 0.0000 0.3272; neighbours 10 Mg at 2.96–3.14 Å, 2 Ni at 3.00 Å
Mg ×4 at 0.5000 0.2582 0.4220; neighbours 8 Mg at 2.90–3.18 Å, 2 Ti at 2.92–3.30 Å, 2 Ni at 3.06 Å
Mg ×2 at 0.5000 0.0000 0.1670; neighbours 10 Mg at 2.96–3.18 Å, 2 Ti at 3.00 Å
Ti ×2 at 0.5000 0.5000 0.1897; neighbours 2 Ni at 2.70 Å, 10 Mg at 2.92–3.30 Å
Ni ×2 at 0.0000 0.5000 0.3056; neighbours 2 Ti at 2.70 Å, 8 Mg at 2.82–3.06 Å
Volume 155.6 Å³ per formula unit, formation energy 0.76 eV per formula unit

---

### Na4Ge2Te5
Space group P2_1/c (No. 14), 88 atoms in the conventional cell
Cell: a = 13.998 Å, b = 12.813 Å, c = 14.907 Å, β = 92.82 °
Na ×4 at 0.9055 0.6201 0.0507; neighbours 6 Te at 3.19–3.35 Å
Na ×4 at 0.4207 0.1326 0.5713; neighbours 6 Te at 3.13–3.76 Å
Na ×4 at 0.0119 0.1542 0.7331; neighbours 6 Te at 3.15–3.46 Å, 2 Na at 4.11–4.13 Å
Na ×4 at 0.7146 0.6434 0.6538; neighbours 6 Te at 3.13–3.45 Å, 1 Na at 4.11 Å
Na ×4 at 0.3831 0.6322 0.5381; neighbours 6 Te at 3.17–3.44 Å
Na ×4 at 0.5080 0.5915 0.2714; neighbours 6 Te at 3.17–3.64 Å
Na ×4 at 0.0987 0.6204 0.4402; neighbours 6 Te at 3.12–3.50 Å, 1 Na at 4.13 Å
Na ×4 at 0.7995 0.0945 0.3586; neighbours 6 Te at 3.08–3.44 Å
Ge ×4 at 0.6783 0.3033 0.2141; neighbours 1 Ge at 2.44 Å, 3 Te at 2.54–2.64 Å
Ge ×4 at 0.7798 0.6637 0.4179; neighbours 1 Ge at 2.45 Å, 3 Te at 2.55 Å
Ge ×4 at 0.2805 0.5907 0.9140; neighbours 1 Ge at 2.44 Å, 3 Te at 2.53–2.64 Å
Ge ×4 at 0.8257 0.5584 0.2901; neighbours 1 Ge at 2.45 Å, 3 Te at 2.54–2.63 Å
Te ×4 at 0.7886 0.6503 0.8553; neighbours 1 Ge at 2.56 Å, 5 Na at 3.13–3.29 Å
Te ×4 at 0.0039 0.4019 0.7496; neighbours 1 Ge at 2.54 Å, 5 Na at 3.12–3.36 Å
Te ×4 at 0.2988 0.0964 0.3429; neighbours 2 Ge at 2.62–2.64 Å, 4 Na at 3.27–3.76 Å
Te ×4 at 0.0962 0.1296 0.9542; neighbours 1 Ge at 2.55 Å, 5 Na at 3.17–3.46 Å
Te ×4 at 0.3882 0.1176 0.0359; neighbours 1 Ge at 2.55 Å, 5 Na at 3.13–3.44 Å
Te ×4 at 0.4881 0.6586 0.7340; neighbours 1 Ge at 2.54 Å, 5 Na at 3.13–3.45 Å
Te ×4 at 0.8101 0.3616 0.3373; neighbours 2 Ge at 2.63–2.64 Å, 4 Na at 3.30–3.50 Å
Te ×4 at 0.7050 0.1151 0.1653; neighbours 1 Ge at 2.55 Å, 5 Na at 3.12–3.32 Å
Te ×4 at 0.3976 0.6207 0.0465; neighbours 1 Ge at 2.53 Å, 5 Na at 3.17–3.64 Å
Te ×4 at 0.8911 0.3699 0.0482; neighbours 1 Ge at 2.54 Å, 5 Na at 3.08–3.27 Å
Volume 333.8 Å³ per formula unit, formation energy -7.69 eV per formula unit

---

### NiXe4F28
Space group C2/c (No. 15), 132 atoms in the conventional cell
Cell: a = 24.086 Å, b = 5.288 Å, c = 17.107 Å, β = 122.05 °
Ni ×4 at 0.0000 0.0000 0.5000; neighbours 6 F at 1.77 Å
Xe ×8 at 0.9054 0.3211 0.2817; neighbours 6 F at 1.83–2.36 Å
Xe ×8 at 0.8335 0.0681 0.4476; neighbours 6 F at 1.84–2.20 Å
F ×8 at 0.8329 0.1108 0.2160; neighbours 1 Xe at 1.86 Å
F ×8 at 0.9709 0.5487 0.3030; neighbours 1 Xe at 1.86 Å
F ×8 at 0.3683 0.7554 0.9951; neighbours 1 Xe at 1.89 Å
F ×8 at 0.0440 0.0636 0.2237; neighbours 1 Xe at 1.86 Å
F ×8 at 0.7328 0.4180 0.0454; neighbours 1 Xe at 1.84 Å
F ×8 at 0.2285 0.6742 0.5926; neighbours 1 Xe at 1.86 Å
F ×8 at 0.1120 0.3601 0.3357; neighbours 1 Xe at 1.83 Å
F ×8 at 0.0450 0.1417 0.9565; neighbours 1 Ni at 1.77 Å
F ×8 at 0.8550 0.3344 0.3679; neighbours 2 Xe at 2.20–2.36 Å
F ×8 at 0.9242 0.9137 0.3995; neighbours 1 Ni at 1.78 Å
F ×8 at 0.8563 0.1737 0.5665; neighbours 1 Xe at 1.89 Å
F ×8 at 0.0029 0.2861 0.0559; neighbours 1 Ni at 1.77 Å
F ×8 at 0.6504 0.0995 0.2590; neighbours 1 Xe at 1.86 Å
F ×8 at 0.7851 0.9226 0.3308; neighbours 1 Xe at 1.86 Å
Volume 461.7 Å³ per formula unit, formation energy -21.41 eV per formula unit

---

### LaZn2
Space group Imma (No. 74), 12 atoms in the conventional cell
Cell: a = 4.660 Å, b = 7.598 Å, c = 7.559 Å
La ×4 at 0.5000 0.7500 0.0419; neighbours 12 Zn at 3.15–3.44 Å, 8 La at 3.85–4.99 Å
Zn ×8 at 0.0000 0.9399 0.8355; neighbours 4 Zn at 2.65–2.89 Å, 6 La at 3.15–3.44 Å
Volume 66.9 Å³ per formula unit, formation energy -1.08 eV per formula unit

---

### LiH27Si4C9O3
Space group P2_1/c (No. 14), 176 atoms in the conventional cell
Cell: a = 9.354 Å, b = 15.581 Å, c = 12.335 Å, β = 104.11 °
Li ×4 at 0.2031 0.7517 0.4128; neighbours 3 O at 1.95 Å, 1 Si at 2.70 Å
Si ×4 at 0.2589 0.8783 0.6103; neighbours 1 O at 1.70 Å, 2 C at 1.88 Å, 1 Si at 2.32 Å
Si ×4 at 0.9948 0.7111 0.5653; neighbours 1 O at 1.70 Å, 2 C at 1.88 Å, 1 Si at 2.32 Å
Si ×4 at 0.3702 0.6650 0.6321; neighbours 1 O at 1.70 Å, 2 C at 1.88 Å, 1 Si at 2.32 Å
Si ×4 at 0.2073 0.7528 0.6947; neighbours 3 Si at 2.32 Å, 1 Li at 2.70 Å
H ×4 at 0.0419 0.9655 0.6256; neighbours 1 C at 1.09 Å
H ×4 at 0.1913 0.9803 0.7424; neighbours 1 C at 1.09 Å
H ×4 at 0.1896 0.0338 0.6162; neighbours 1 C at 1.09 Å
H ×4 at 0.4749 0.9684 0.6015; neighbours 1 C at 1.09 Å
H ×4 at 0.5093 0.9118 0.7289; neighbours 1 C at 1.09 Å
H ×4 at 0.5212 0.8582 0.6048; neighbours 1 C at 1.09 Å
H ×4 at 0.7476 0.7706 0.4718; neighbours 1 C at 1.09 Å
H ×4 at 0.8045 0.8065 0.6112; neighbours 1 C at 1.09 Å
H ×4 at 0.8811 0.8528 0.5071; neighbours 1 C at 1.09 Å
H ×4 at 0.9950 0.5567 0.6198; neighbours 1 C at 1.09 Å
H ×4 at 0.8941 0.6206 0.6925; neighbours 1 C at 1.09 Å
H ×4 at 0.8144 0.5897 0.5532; neighbours 1 C at 1.09 Å
H ×4 at 0.3997 0.5112 0.5876; neighbours 1 C at 1.09 Å
H ×4 at 0.3011 0.5211 0.6918; neighbours 1 C at 1.09 Å
H ×4 at 0.2122 0.5422 0.5503; neighbours 1 C at 1.09 Å
H ×4 at 0.6052 0.7340 0.7328; neighbours 1 C at 1.09 Å
H ×4 at 0.5585 0.6475 0.8098; neighbours 1 C at 1.09 Å
H ×4 at 0.6391 0.6271 0.6974; neighbours 1 C at 1.09 Å
H ×4 at 0.2243 0.9993 0.4374; neighbours 1 C at 1.09 Å
H ×4 at 0.3413 0.9288 0.3856; neighbours 1 C at 1.09 Å
H ×4 at 0.1504 0.9331 0.3199; neighbours 1 C at 1.09 Å
H ×4 at 0.8396 0.7035 0.3172; neighbours 1 C at 1.09 Å
H ×4 at 0.9767 0.6364 0.2848; neighbours 1 C at 1.09 Å
H ×4 at 0.8713 0.5994 0.3774; neighbours 1 C at 1.09 Å
H ×4 at 0.4194 0.5938 0.4090; neighbours 1 C at 1.09 Å
H ×4 at 0.4947 0.6931 0.3803; neighbours 1 C at 1.09 Å
H ×4 at 0.5794 0.6354 0.5035; neighbours 1 C at 1.09 Å
C ×4 at 0.2313 0.9364 0.3999; neighbours 3 H at 1.09 Å, 1 O at 1.42 Å
C ×4 at 0.9239 0.6554 0.3505; neighbours 3 H at 1.09 Å, 1 O at 1.43 Å
C ×4 at 0.4743 0.6523 0.4467; neighbours 3 H at 1.09 Å, 1 O at 1.42 Å
C ×4 at 0.1614 0.9736 0.6514; neighbours 3 H at 1.09 Å, 1 Si at 1.88 Å
C ×4 at 0.4601 0.9066 0.6393; neighbours 3 H at 1.09 Å, 1 Si at 1.88 Å
C ×4 at 0.8426 0.7929 0.5361; neighbours 3 H at 1.09 Å, 1 Si at 1.88 Å
C ×4 at 0.9170 0.6099 0.6108; neighbours 3 H at 1.09 Å, 1 Si at 1.88 Å
C ×4 at 0.3155 0.5489 0.6139; neighbours 3 H at 1.09 Å, 1 Si at 1.88 Å
C ×4 at 0.5615 0.6686 0.7259; neighbours 3 H at 1.09 Å, 1 Si at 1.88 Å
O ×4 at 0.2015 0.8690 0.4694; neighbours 1 C at 1.42 Å, 1 Si at 1.70 Å, 1 Li at 1.96 Å
O ×4 at 0.0340 0.6899 0.4408; neighbours 1 C at 1.43 Å, 1 Si at 1.70 Å, 1 Li at 1.95 Å
O ×4 at 0.3830 0.6981 0.5037; neighbours 1 C at 1.42 Å, 1 Si at 1.70 Å, 1 Li at 1.97 Å
Volume 435.9 Å³ per formula unit, formation energy -17.23 eV per formula unit

---

### MnPdTe
Space group F-43m (No. 216), 12 atoms in the conventional cell
Cell: a = 6.341 Å
Mn ×4 at 0.7500 0.7500 0.7500; neighbours 4 Te at 2.75 Å, 6 Pd at 3.17 Å
Te ×4 at 0.5000 0.5000 0.5000; neighbours 4 Pd at 2.75 Å, 4 Mn at 2.75 Å
Pd ×4 at 0.2500 0.7500 0.7500; neighbours 4 Te at 2.75 Å, 6 Mn at 3.17 Å
Volume 63.8 Å³ per formula unit, formation energy -0.79 eV per formula unit
Same arrangement of atoms: TiPtGe, ReRuOs, ZrNiSn, ZrCoSb